Crystal structures of SrMg6La (computed, ±1.2 kcal/mol)

A) P4/mmm, 230.1 Å³ per formula unit, relative energy 7.2 kcal/mol; a = 6.888 Å, c = 4.850 Å
   Sr (0.500, 0.500, 0.500): 12 Mg at 3.44–3.49 Å, 2 Sr at 4.85 Å, 4 La at 4.87 Å
   La (0.000, 0.000, 0.500): 12 Mg at 3.38–3.44 Å, 2 La at 4.85 Å, 4 Sr at 4.87 Å
   Mg (0.500, 0.000, 0.500): 8 Mg at 3.44 Å, 2 Sr at 3.44 Å, 2 La at 3.44 Å
   Mg (0.242, 0.242, 0.000): 6 Mg at 3.33–3.44 Å, 2 La at 3.38 Å, 2 Sr at 3.49 Å
B) Amm2, 225.7 Å³ per formula unit, relative energy 0.0 kcal/mol; a = 5.279 Å, b = 7.027 Å, c = 12.167 Å
   Sr (0.000, 0.500, 0.917): 12 Mg at 3.44–3.52 Å, 6 La at 4.82–4.85 Å
   La (0.500, 0.500, 0.585): 12 Mg at 3.37–3.52 Å, 6 Sr at 4.82–4.85 Å
   Mg (0.500, 0.773, 0.827): 6 Mg at 3.19–3.26 Å, 2 Sr at 3.44 Å, 2 La at 3.52 Å
   Mg (0.500, 0.000, 0.598): 6 Mg at 3.21–3.25 Å, 2 Sr at 3.44 Å, 2 La at 3.52 Å
   Mg (0.000, 0.240, 0.670): 6 Mg at 3.25–3.38 Å, 2 La at 3.37 Å, 2 Sr at 3.51 Å
   Mg (0.000, 0.000, 0.911): 6 Mg at 3.25–3.38 Å, 2 La at 3.38 Å, 2 Sr at 3.51 Å

---

Crystal structures of SrMg6Mo (±7 meV/atom)

A) P-6m2, 180.7 Å³ per formula unit, relative energy 74 meV/atom; a = 6.387 Å, c = 5.116 Å
   Sr (0.667, 0.333, 0.000): 12 Mg at 3.20 Å
   Mg (0.152, 0.304, 0.000): 8 Mg at 2.91–3.47 Å, 2 Mo at 3.06 Å, 2 Sr at 3.20 Å
   Mg (0.492, 0.985, 0.500): 8 Mg at 3.05–3.34 Å, 2 Mo at 3.19 Å, 2 Sr at 3.20 Å
   Mo (0.000, 0.000, 0.500): 12 Mg at 3.06–3.19 Å
B) P4/mmm, 185.8 Å³ per formula unit, relative energy 0 meV/atom; a = 6.560 Å, c = 4.318 Å
   Sr (0.000, 0.000, 0.500): 12 Mg at 3.28–3.40 Å, 2 Sr at 4.32 Å
   Mg (0.000, 0.500, 0.500): 8 Mg at 3.18 Å, 2 Mo at 3.28 Å, 2 Sr at 3.28 Å
   Mg (0.717, 0.283, 0.000): 6 Mg at 2.85–3.18 Å, 2 Mo at 2.95 Å, 2 Sr at 3.40 Å
   Mo (0.500, 0.500, 0.500): 12 Mg at 2.95–3.28 Å

---

Crystal structures of SrMg6Nb (±5 kJ/mol)

1) P-6m2, 187.7 Å³ per formula unit, energy above the lowest 25.1 kJ/mol; a = 6.509 Å, c = 5.115 Å
   Sr (0.667, 0.333, 0.000): 12 Mg at 3.23–3.26 Å
   Mg (0.644, 0.822, 0.000): 8 Mg at 3.04–3.47 Å, 2 Nb at 3.10 Å, 2 Sr at 3.26 Å
   Mg (0.316, 0.158, 0.500): 8 Mg at 3.08–3.43 Å, 2 Sr at 3.23 Å, 2 Nb at 3.26 Å
   Nb (0.333, 0.667, 0.500): 12 Mg at 3.10–3.26 Å
2) P4/mmm, 192.9 Å³ per formula unit, energy above the lowest 0.0 kJ/mol; a = 6.519 Å, c = 4.539 Å
   Sr (0.000, 0.000, 0.500): 12 Mg at 3.26–3.42 Å, 2 Sr at 4.54 Å
   Mg (0.000, 0.500, 0.500): 8 Mg at 3.24 Å, 2 Nb at 3.26 Å, 2 Sr at 3.26 Å
   Mg (0.722, 0.278, 0.000): 6 Mg at 2.90–3.24 Å, 2 Nb at 3.06 Å, 2 Sr at 3.42 Å
   Nb (0.500, 0.500, 0.500): 12 Mg at 3.06–3.26 Å

---

Crystal structures of SrMg6Sb

a) Pmc2_1, 210.9 Å³ per formula unit, relative energy 0.0 kJ/mol; a = 4.588 Å, b = 14.592 Å, c = 6.300 Å
   Sr (0.500, 0.233, 0.550): 2 Sb at 3.25 Å, 11 Mg at 3.44–3.94 Å, 2 Sr at 4.59 Å
   Mg (0.500, 0.503, 0.551): 1 Sb at 3.04 Å, 10 Mg at 3.15–3.23 Å, 1 Sr at 3.94 Å
   Mg (0.000, 0.059, 0.509): 7 Mg at 2.92–3.48 Å, 2 Sr at 3.44 Å
   Mg (0.000, 0.156, 0.014): 2 Sb at 3.01 Å, 5 Mg at 3.13–3.48 Å, 2 Sr at 3.88 Å
   Mg (0.000, 0.390, 0.310): 7 Mg at 3.03–3.27 Å, 2 Sb at 3.18 Å, 2 Sr at 3.58 Å
   Mg (0.000, 0.389, 0.792): 7 Mg at 3.03–3.27 Å, 2 Sb at 3.17 Å, 2 Sr at 3.57 Å
   Mg (0.500, 0.023, 0.227): 8 Mg at 2.92–3.29 Å, 2 Sr at 3.68–3.90 Å
   Sb (0.500, 0.289, 0.051): 7 Mg at 3.01–3.18 Å, 2 Sr at 3.25 Å

b) Pmc2_1, 208.9 Å³ per formula unit, relative energy 34.7 kJ/mol; a = 4.973 Å, b = 6.556 Å, c = 12.814 Å
   Sr (0.000, 0.251, 0.303): 2 Sb at 3.33 Å, 10 Mg at 3.35–3.73 Å
   Mg (0.000, 0.977, 0.069): 6 Mg at 2.98–3.37 Å, 2 Sb at 3.16 Å, 2 Sr at 3.49–3.73 Å
   Mg (0.000, 0.523, 0.069): 6 Mg at 2.98–3.37 Å, 2 Sb at 3.16 Å, 2 Sr at 3.49–3.71 Å
   Mg (0.000, 0.249, 0.858): 8 Mg at 3.14–3.24 Å, 2 Sr at 3.35 Å
   Mg (0.500, 0.997, 0.935): 1 Sb at 2.99 Å, 7 Mg at 3.02–3.41 Å, 2 Sr at 3.42 Å
   Mg (0.500, 0.500, 0.935): 1 Sb at 2.99 Å, 7 Mg at 3.02–3.40 Å, 2 Sr at 3.42 Å
   Mg (0.500, 0.250, 0.703): 8 Mg at 3.18–3.41 Å, 2 Sb at 3.41 Å
   Sb (0.500, 0.250, 0.129): 8 Mg at 2.99–3.41 Å, 2 Sr at 3.33 Å